Relaxed crystal structures (computed, ±5 kJ/mol per atom)

ZrTi
Space group P4/mmm (No. 123), 2 atoms in the conventional cell
Cell: a = 3.083 Å, c = 4.265 Å
Zr ×1 at 0.0000 0.0000 0.5000; neighbours 8 Ti at 3.05 Å, 10 Zr at 3.08–4.36 Å
Ti ×1 at 0.5000 0.5000 0.0000; neighbours 8 Zr at 3.05 Å, 4 Ti at 3.08 Å
Volume 40.5 Å³ per formula unit, formation energy 18 kJ/mol

---

Er6Al2Ge7
Space group C2/m (No. 12), 30 atoms in the conventional cell
Cell: a = 10.377 Å, b = 4.014 Å, c = 14.772 Å, β = 91.21 °
Er ×4 at 0.3287 0.0000 0.4061; neighbours 9 Ge at 2.94–3.71 Å, 1 Al at 3.58 Å, 8 Er at 3.65–4.46 Å
Er ×4 at 0.4588 0.5000 0.7408; neighbours 7 Ge at 2.95–3.59 Å, 3 Al at 3.19–3.45 Å, 7 Er at 3.62–4.01 Å
Er ×4 at 0.1458 0.5000 0.0705; neighbours 6 Ge at 2.98–3.00 Å, 4 Al at 3.15–3.47 Å, 7 Er at 3.62–4.01 Å
Al ×4 at 0.1582 0.5000 0.8362; neighbours 4 Ge at 2.62 Å, 8 Er at 3.15–3.58 Å
Ge ×4 at 0.1144 0.5000 0.3982; neighbours 3 Ge at 2.55–2.79 Å, 6 Er at 2.94–3.00 Å
Ge ×4 at 0.2433 0.0000 0.7408; neighbours 1 Ge at 2.55 Å, 2 Al at 2.62 Å, 6 Er at 2.95–3.04 Å
Ge ×4 at 0.4329 0.5000 0.0709; neighbours 1 Ge at 2.54 Å, 2 Al at 2.62 Å, 6 Er at 2.98–3.00 Å
Ge ×2 at 0.0000 0.0000 0.5000; neighbours 4 Ge at 2.79 Å, 8 Er at 3.00–3.71 Å
Volume 307.6 Å³ per formula unit, formation energy -1177 kJ/mol

---

NiPSe3
Space group C2/m (No. 12), 20 atoms in the conventional cell
Cell: a = 6.121 Å, b = 10.606 Å, c = 6.857 Å, β = 107.22 °
Ni ×4 at 0.0000 0.6667 0.0000; neighbours 6 Se at 2.55 Å
P ×4 at 0.9441 0.0000 0.8338; neighbours 1 P at 2.18 Å, 3 Se at 2.20 Å
Se ×4 at 0.7673 0.5000 0.7554; neighbours 1 P at 2.20 Å, 2 Ni at 2.56 Å
Se ×8 at 0.7441 0.8254 0.7562; neighbours 1 P at 2.20 Å, 2 Ni at 2.55 Å
Volume 106.3 Å³ per formula unit, formation energy -137 kJ/mol

---

Mg5In
Space group P-62m (No. 189), 6 atoms in the conventional cell
Cell: a = 5.502 Å, c = 5.142 Å
Mg ×3 at 0.0000 0.6673 0.5000; neighbours 2 In at 3.16 Å, 10 Mg at 3.16–3.18 Å
Mg ×2 at 0.3333 0.6667 0.0000; neighbours 9 Mg at 3.16–3.18 Å, 3 In at 3.18 Å
In ×1 at 0.0000 0.0000 0.0000; neighbours 12 Mg at 3.16–3.18 Å
Volume 134.8 Å³ per formula unit, formation energy -27 kJ/mol